## Crystal structures (computed, ±0.05 eV per atom)

Zr2V3Ge4
Space group Pnma (No. 62), 36 atoms in the conventional cell
Cell: a = 6.628 Å, b = 12.743 Å, c = 6.732 Å
Zr ×8 at 0.9896 0.4074 0.6723; neighbours 7 Ge at 2.71–2.85 Å, 7 V at 3.15–3.64 Å, 4 Zr at 3.31–4.01 Å
V ×4 at 0.8352 0.2500 0.0074; neighbours 6 Ge at 2.57–2.66 Å, 4 V at 2.88–2.97 Å, 4 Zr at 3.19–3.28 Å
V ×8 at 0.1612 0.3748 0.1621; neighbours 6 Ge at 2.48–2.60 Å, 5 V at 2.88–3.52 Å, 5 Zr at 3.15–3.64 Å
Ge ×4 at 0.1915 0.2500 0.8574; neighbours 1 Ge at 2.57 Å, 4 V at 2.57–2.63 Å, 4 Zr at 2.71–2.82 Å
Ge ×8 at 0.1771 0.5426 0.9543; neighbours 4 V at 2.48–2.66 Å, 1 Ge at 2.66 Å, 4 Zr at 2.73–2.85 Å
Ge ×4 at 0.9658 0.2500 0.3732; neighbours 6 V at 2.49–2.61 Å, 1 Ge at 2.57 Å, 2 Zr at 2.85 Å
Volume 142.1 Å³ per formula unit, formation energy -6.29 eV per formula unit

---

LaNbO4
Space group I4_1/a (No. 88), 24 atoms in the conventional cell, origin choice 2
Cell: a = 5.381 Å, c = 11.553 Å
La ×4 at 0.0000 0.7500 0.3750; neighbours 8 O at 2.49 Å
Nb ×4 at 0.5000 0.2500 0.3750; neighbours 4 O at 1.86 Å
O ×16 at 0.6620 0.4932 0.2887; neighbours 1 Nb at 1.86 Å, 2 La at 2.49 Å
Volume 83.6 Å³ per formula unit, formation energy -20.46 eV per formula unit
Same arrangement of atoms: ErVO4, BiWO4, TbCrO4, CaZnF4

---

CuSm3SnS7
Space group P6_3 (No. 173), 24 atoms in the conventional cell
Cell: a = 9.948 Å, c = 5.969 Å
Sm ×6 at 0.7792 0.6424 0.2591; neighbours 8 S at 2.76–3.33 Å
Cu ×2 at 0.0000 0.0000 0.6962; neighbours 3 S at 2.25 Å
Sn ×2 at 0.3333 0.6667 0.3325; neighbours 4 S at 2.34–2.39 Å
S ×6 at 0.4856 0.5714 0.5058; neighbours 1 Sn at 2.39 Å, 3 Sm at 2.85–3.02 Å
S ×6 at 0.8433 0.7411 0.7207; neighbours 1 Cu at 2.25 Å, 4 Sm at 2.76–3.33 Å
S ×2 at 0.3333 0.6667 0.9406; neighbours 1 Sn at 2.34 Å, 3 Sm at 2.90 Å
Volume 255.8 Å³ per formula unit, formation energy -20.45 eV per formula unit
Same arrangement of atoms: CuPr3SnS7, CuY3GeSe7, CuY3SnSe7, AgLa3SnS7

---

Mn3NbP4O16
Space group P1 (No. 1), 24 atoms in the conventional cell
Cell: a = 4.912 Å, b = 5.955 Å, c = 9.885 Å, α = 89.64 °, β = 88.55 °, γ = 89.66 °
Mn ×1 at 0.0757 0.7483 0.2777; neighbours 6 O at 1.85–2.32 Å
Mn ×1 at 0.4371 0.7488 0.7834; neighbours 6 O at 1.98–2.42 Å
Mn ×1 at 0.5777 0.2378 0.2256; neighbours 6 O at 2.06–2.40 Å
Nb ×1 at 0.9420 0.2522 0.7182; neighbours 6 O at 1.86–2.06 Å
P ×1 at 0.0999 0.2565 0.4013; neighbours 4 O at 1.49–1.63 Å
P ×1 at 0.3466 0.2484 0.9078; neighbours 4 O at 1.46–1.57 Å
P ×1 at 0.6289 0.7410 0.1008; neighbours 4 O at 1.52–1.56 Å
P ×1 at 0.9261 0.7535 0.5847; neighbours 4 O at 1.49–1.59 Å
O ×1 at 0.1628 0.2556 0.5621; neighbours 1 P at 1.63 Å, 1 Nb at 1.86 Å
O ×1 at 0.2460 0.0537 0.3403; neighbours 1 P at 1.52 Å, 2 Mn at 2.11–2.25 Å
O ×1 at 0.2411 0.4640 0.3409; neighbours 1 P at 1.53 Å, 2 Mn at 1.98–2.40 Å
O ×1 at 0.2238 0.7518 0.6099; neighbours 1 P at 1.49 Å, 1 Mn at 2.03 Å
O ×1 at 0.3194 0.7515 0.1326; neighbours 1 P at 1.55 Å, 1 Mn at 1.85 Å
O ×1 at 0.1944 0.0556 0.8326; neighbours 1 P at 1.57 Å, 1 Nb at 2.06 Å, 1 Mn at 2.22 Å
O ×1 at 0.1911 0.4448 0.8348; neighbours 1 P at 1.57 Å, 1 Nb at 2.06 Å, 1 Mn at 2.23 Å
O ×1 at 0.3279 0.2438 0.0552; neighbours 1 P at 1.46 Å, 1 Mn at 2.11 Å
O ×1 at 0.6585 0.7558 0.9477; neighbours 1 P at 1.52 Å, 1 Mn at 1.98 Å
O ×1 at 0.7674 0.5334 0.1606; neighbours 1 P at 1.53 Å, 2 Mn at 2.09–2.32 Å
O ×1 at 0.7804 0.9350 0.1713; neighbours 1 P at 1.56 Å, 2 Mn at 2.12 Å
O ×1 at 0.6407 0.2517 0.8493; neighbours 1 P at 1.54 Å, 1 Nb at 1.94 Å
O ×1 at 0.7973 0.2547 0.4005; neighbours 1 P at 1.49 Å, 1 Mn at 2.06 Å
O ×1 at 0.7838 0.5486 0.6623; neighbours 1 P at 1.59 Å, 1 Nb at 2.00 Å, 1 Mn at 2.38 Å
O ×1 at 0.7847 0.9597 0.6609; neighbours 1 P at 1.59 Å, 1 Nb at 2.00 Å, 1 Mn at 2.42 Å
O ×1 at 0.8467 0.7537 0.4392; neighbours 1 P at 1.50 Å, 1 Mn at 1.93 Å
Volume 289.0 Å³ per formula unit, formation energy -59.10 eV per formula unit

---

Cr3GaS6
Space group P3m1 (No. 156), 120 atoms in the conventional cell
Cell: a = 6.971 Å, c = 51.019 Å
Cr: neighbours 6 S at 2.30–2.50 Å
Ga: neighbours 4 S at 2.22–2.34 Å
S: neighbours 3 Cr at 2.30–2.50 Å, 0 to 1 Ga at 2.22–2.34 Å
Volume 178.9 Å³ per formula unit, formation energy -8.56 eV per formula unit

---

YCo3
Space group R-3m (No. 166), 36 atoms in the conventional cell
Cell: a = 5.006 Å, c = 24.268 Å
Y ×6 at 0.3333 0.6667 0.8068; neighbours 12 Co at 2.88–3.08 Å, 4 Y at 3.16–3.40 Å
Y ×3 at 0.0000 0.0000 0.0000; neighbours 18 Co at 2.89–3.18 Å, 2 Y at 3.40 Å
Co ×18 at 0.8335 0.1665 0.7478; neighbours 7 Co at 2.44–2.53 Å, 5 Y at 2.88–3.18 Å
Co ×3 at 0.6667 0.3333 0.8333; neighbours 6 Co at 2.53 Å, 6 Y at 2.96 Å
Co ×6 at 0.6667 0.3333 0.9998; neighbours 9 Co at 2.44–2.89 Å, 3 Y at 2.89 Å
Volume 58.5 Å³ per formula unit, formation energy -0.69 eV per formula unit
Same arrangement of atoms: LaRh3, CaNi3, DyCo3, SmCo3

---

Cd2N2Se3O15
Space group P2_1 (No. 4), 44 atoms in the conventional cell
Cell: a = 5.217 Å, b = 18.761 Å, c = 6.777 Å, β = 101.44 °
Cd ×2 at 0.2942 0.5775 0.3037; neighbours 6 O at 2.20–2.51 Å
Cd ×2 at 0.6555 0.4323 0.7391; neighbours 6 O at 2.21–2.43 Å
Se ×2 at 0.5788 0.2493 0.8110; neighbours 4 O at 1.62–1.67 Å
Se ×2 at 0.1599 0.5443 0.7719; neighbours 4 O at 1.63–1.65 Å
Se ×2 at 0.7793 0.4420 0.2561; neighbours 4 O at 1.60–1.77 Å
N ×2 at 0.0643 0.7430 0.5107; neighbours 1 O at 1.26 Å
N ×2 at 0.0708 0.3313 0.3047; neighbours 2 O at 1.31–1.43 Å
O ×2 at 0.8919 0.2466 0.9171; neighbours 1 Se at 1.65 Å
O ×2 at 0.4930 0.2515 0.0357; neighbours 1 Se at 1.67 Å
O ×2 at 0.4963 0.3200 0.6745; neighbours 1 Se at 1.62 Å, 1 Cd at 2.28 Å
O ×2 at 0.5269 0.6785 0.3193; neighbours 1 Se at 1.63 Å, 1 Cd at 2.24 Å
O ×2 at 0.2416 0.4657 0.6928; neighbours 1 Se at 1.65 Å, 1 Cd at 2.21 Å
O ×2 at 0.6234 0.4830 0.4088; neighbours 1 Se at 1.63 Å, 2 Cd at 2.41–2.47 Å
O ×2 at 0.0369 0.4807 0.2129; neighbours 1 Se at 1.60 Å, 1 Cd at 2.27 Å
O ×2 at 0.8574 0.5377 0.8029; neighbours 1 Se at 1.64 Å, 1 Cd at 2.24 Å
O ×2 at 0.3528 0.5675 0.9826; neighbours 1 Se at 1.63 Å, 1 Cd at 2.26 Å
O ×2 at 0.5923 0.4111 0.0585; neighbours 1 Se at 1.60 Å, 1 Cd at 2.29 Å
O ×2 at 0.1835 0.6015 0.5938; neighbours 1 Se at 1.64 Å, 1 Cd at 2.20 Å
O ×2 at 0.8928 0.3671 0.4071; neighbours 1 N at 1.43 Å, 1 Se at 1.77 Å
O ×2 at 0.8843 0.6333 0.1062; neighbours 1 Cd at 2.51 Å
O ×2 at 0.0667 0.3716 0.8692; neighbours 1 Cd at 2.43 Å
O ×2 at 0.0682 0.2646 0.3637; neighbours 2 N at 1.26–1.31 Å
Volume 325.1 Å³ per formula unit, formation energy -2.53 eV per formula unit

---

Ca2CdAs2
Space group Cm (No. 8), 50 atoms in the conventional cell
Cell: a = 21.379 Å, b = 4.281 Å, c = 14.309 Å, β = 110.11 °
Ca ×2 at 0.5190 0.5000 0.6143; neighbours 5 As at 2.90–3.06 Å, 4 Cd at 3.36–3.56 Å, 6 Ca at 3.57–4.28 Å
Ca ×2 at 0.6625 0.5000 0.5029; neighbours 6 As at 3.06–3.34 Å, 3 Cd at 3.46–3.52 Å, 6 Ca at 3.67–4.28 Å
Ca ×2 at 0.6898 0.5000 0.7706; neighbours 5 As at 2.93–3.03 Å, 1 Cd at 3.54 Å, 8 Ca at 3.57–4.28 Å
Ca ×2 at 0.5644 0.0000 0.2130; neighbours 6 As at 3.03–3.26 Å, 6 Ca at 3.50–4.28 Å, 3 Cd at 3.57–3.60 Å
Ca ×2 at 0.5952 0.0000 0.9367; neighbours 5 As at 3.00–3.13 Å, 5 Cd at 3.29–3.67 Å, 6 Ca at 3.75–4.28 Å
Ca ×2 at 0.7232 0.0000 0.1932; neighbours 5 As at 2.93–3.00 Å, 4 Cd at 3.21–3.34 Å, 6 Ca at 3.50–4.28 Å
Ca ×2 at 0.8265 0.0000 0.5790; neighbours 5 As at 2.91–3.15 Å, 4 Cd at 3.35–3.40 Å, 7 Ca at 3.74–4.28 Å
Ca ×2 at 0.8521 0.0000 0.8514; neighbours 6 As at 2.97–3.57 Å, 3 Cd at 3.14–3.57 Å, 6 Ca at 3.70–4.28 Å
Ca ×2 at 0.8846 0.0000 0.1224; neighbours 6 As at 2.96–3.42 Å, 7 Ca at 3.42–4.28 Å, 3 Cd at 3.49–3.70 Å
Ca ×2 at 0.8941 0.0000 0.3662; neighbours 5 As at 2.91–2.98 Å, 4 Cd at 3.29–3.42 Å, 6 Ca at 3.42–4.28 Å
Cd ×2 at 0.9998 0.0000 0.9992; neighbours 4 As at 2.62–2.77 Å, 6 Ca at 3.14–3.60 Å
Cd ×2 at 0.7345 0.5000 0.0329; neighbours 4 As at 2.62–2.84 Å, 7 Ca at 3.21–3.70 Å
Cd ×2 at 0.7813 0.5000 0.3826; neighbours 4 As at 2.65–2.84 Å, 7 Ca at 3.29–3.52 Å
Cd ×2 at 0.9346 0.5000 0.7311; neighbours 4 As at 2.66–2.91 Å, 7 Ca at 3.35–3.67 Å
Cd ×2 at 0.5271 0.0000 0.4380; neighbours 4 As at 2.66–3.02 Å, 7 Ca at 3.36–3.57 Å
As ×2 at 0.5078 0.5000 0.8104; neighbours 3 Cd at 2.66–2.77 Å, 4 Ca at 2.90–3.57 Å
As ×2 at 0.5179 0.5000 0.3236; neighbours 2 Cd at 2.66 Å, 5 Ca at 2.91–3.28 Å
As ×2 at 0.6269 0.5000 0.1066; neighbours 2 Cd at 2.62–2.84 Å, 6 Ca at 2.93–3.17 Å
As ×2 at 0.8031 0.5000 0.7003; neighbours 1 Cd at 2.69 Å, 6 Ca at 2.91–3.34 Å
As ×2 at 0.8266 0.5000 0.2217; neighbours 2 Cd at 2.74–2.79 Å, 6 Ca at 2.98–3.06 Å
As ×2 at 0.9138 0.5000 0.5190; neighbours 3 Cd at 2.84–3.02 Å, 6 Ca at 2.98–3.15 Å
As ×2 at 0.9308 0.5000 0.0193; neighbours 2 Cd at 2.67 Å, 5 Ca at 2.96–3.23 Å
As ×2 at 0.6187 0.0000 0.6216; neighbours 1 Cd at 2.68 Å, 6 Ca at 3.00–3.07 Å
As ×2 at 0.7096 0.0000 0.3898; neighbours 2 Cd at 2.65 Å, 5 Ca at 2.93–3.26 Å
As ×2 at 0.7365 0.0000 0.9288; neighbours 2 Cd at 2.62 Å, 5 Ca at 3.02–3.42 Å
Volume 123.0 Å³ per formula unit, formation energy -5.25 eV per formula unit